Crystal structure (calculated, ±0.03 eV/atom)

### BaBiF7
Space group P2_1/c (No. 14), 36 atoms in the conventional cell
Cell: a = 5.592 Å, b = 9.811 Å, c = 10.177 Å, β = 91.99 °
Ba ×4 at 0.6886 0.3263 0.5100; neighbours 12 F at 2.43–3.27 Å
Bi ×4 at 0.8284 0.6076 0.1847; neighbours 6 F at 1.96–2.00 Å
F ×4 at 0.8706 0.4583 0.8853; neighbours 1 Bi at 1.96 Å, 1 Ba at 3.25 Å
F ×4 at 0.6557 0.0567 0.6253; neighbours 1 Bi at 1.96 Å, 1 Ba at 2.90 Å
F ×4 at 0.5328 0.6978 0.2405; neighbours 1 Bi at 1.98 Å, 2 Ba at 2.87–3.07 Å
F ×4 at 0.1014 0.4613 0.6336; neighbours 1 Bi at 1.99 Å, 2 Ba at 2.82–2.91 Å
F ×4 at 0.7705 0.7949 0.5145; neighbours 1 Bi at 2.00 Å, 2 Ba at 2.83–3.27 Å
F ×4 at 0.0289 0.7659 0.2438; neighbours 1 Bi at 2.00 Å, 2 Ba at 3.05–3.13 Å
F ×4 at 0.5930 0.9631 0.1224; neighbours 2 Ba at 2.43 Å
Volume 139.5 Å³ per formula unit, formation energy -2.591 eV/atom